# Relaxed crystal structures (computed, machine-learned potential, ±0.05 eV per atom)

MgCe2
Space group C2/m (No. 12), 12 atoms in the conventional cell
Cell: a = 11.482 Å, b = 3.483 Å, c = 9.090 Å, β = 110.09 °
Ce ×4 at 0.6758 0.0000 0.1168; neighbours 12 Ce at 3.30–4.80 Å, 3 Mg at 3.40–4.03 Å
Ce ×4 at 0.9820 0.0000 0.2392; neighbours 11 Ce at 3.30–4.80 Å, 5 Mg at 3.39–3.84 Å
Mg ×4 at 0.8355 0.5000 0.4455; neighbours 4 Mg at 3.03–3.48 Å, 8 Ce at 3.39–4.03 Å
Volume 85.3 Å³ per formula unit, formation energy -0.10 eV per formula unit

---

NiPO4
Space group P2_1/c (No. 14), 24 atoms in the conventional cell
Cell: a = 4.987 Å, b = 9.166 Å, c = 8.194 Å, β = 119.65 °
Ni ×4 at 0.2915 0.1952 0.9981; neighbours 4 O at 1.82–1.86 Å
P ×4 at 0.6306 0.4169 0.2864; neighbours 4 O at 1.53 Å
O ×4 at 0.0845 0.6576 0.7039; neighbours 1 P at 1.54 Å, 1 Ni at 1.82 Å
O ×4 at 0.4031 0.8602 0.0489; neighbours 1 P at 1.53 Å, 1 Ni at 1.82 Å
O ×4 at 0.6479 0.8803 0.4055; neighbours 1 P at 1.53 Å, 1 Ni at 1.83 Å
O ×4 at 0.3300 0.0831 0.1978; neighbours 1 P at 1.53 Å, 1 Ni at 1.86 Å
Volume 81.4 Å³ per formula unit, formation energy -10.23 eV per formula unit